## Crystal structures (computed, machine-learned potential, ±1.2 kcal/mol per atom)

### Yb2Ru3Ga10
Space group P4/mbm (No. 127), 30 atoms in the conventional cell
Cell: a = 8.812 Å, c = 6.308 Å
Yb ×4 at 0.6830 0.1830 0.0000; neighbours 10 Ga at 2.91–2.99 Å, 4 Ru at 3.15–3.23 Å, 5 Yb at 4.56 Å
Ga ×16 at 0.5607 0.7064 0.7084; neighbours 5 Ga at 2.63–2.90 Å, 3 Ru at 2.64–2.68 Å, 2 Yb at 2.92–2.99 Å
Ga ×4 at 0.5000 0.0000 0.7147; neighbours 2 Ru at 2.61 Å, 5 Ga at 2.64–2.71 Å, 2 Yb at 2.91 Å
Ru ×4 at 0.6788 0.1788 0.5000; neighbours 10 Ga at 2.61–2.68 Å, 2 Yb at 3.15 Å
Ru ×2 at 0.5000 0.5000 0.0000; neighbours 8 Ga at 2.64 Å, 4 Yb at 3.23 Å
Volume 244.9 Å³ per formula unit, formation energy -178 kcal/mol

### ZrRu2Ga
Space group Cm (No. 8), 8 atoms in the conventional cell
Cell: a = 9.792 Å, b = 3.215 Å, c = 4.214 Å, β = 112.26 °
Zr ×2 at 0.5030 0.0000 0.5222; neighbours 8 Ru at 2.62–3.30 Å, 4 Ga at 2.91–3.04 Å, 4 Zr at 3.22–4.21 Å
Ga ×2 at 0.7381 0.0000 0.2158; neighbours 7 Ru at 2.65–2.98 Å, 4 Zr at 2.91–3.04 Å
Ru ×2 at 0.7558 0.5000 0.7309; neighbours 4 Ga at 2.65 Å, 6 Ru at 2.78–3.22 Å, 4 Zr at 2.80–3.30 Å
Ru ×2 at 0.5031 0.5000 0.0311; neighbours 4 Zr at 2.62–2.68 Å, 3 Ga at 2.67–2.98 Å, 6 Ru at 2.78–3.22 Å
Volume 61.4 Å³ per formula unit, formation energy -41 kcal/mol

### Zr6Ru7Ga16
Space group Fm-3m (No. 225), 116 atoms in the conventional cell
Cell: a = 12.281 Å
Zr ×24 at 0.0000 0.0000 0.7139; neighbours 8 Ga at 2.81–2.93 Å, 5 Ru at 3.10–3.51 Å, 4 Zr at 3.71 Å
Ga ×32 at 0.1228 0.1228 0.8772; neighbours 4 Ru at 2.61–2.68 Å, 6 Ga at 2.77–3.02 Å, 3 Zr at 2.93 Å
Ga ×32 at 0.8436 0.8436 0.6564; neighbours 3 Ru at 2.52 Å, 3 Ga at 2.77 Å, 3 Zr at 2.81 Å
Ru ×4 at 0.5000 0.0000 0.5000; neighbours 8 Ga at 2.61 Å, 6 Zr at 3.51 Å
Ru ×24 at 0.2500 0.2500 0.0000; neighbours 8 Ga at 2.52–2.68 Å, 4 Zr at 3.10 Å
Volume 463.0 Å³ per formula unit, formation energy -361 kcal/mol

### Ga2S3
Space group Imm2 (No. 44), 10 atoms in the conventional cell
Cell: a = 3.652 Å, b = 11.030 Å, c = 5.260 Å
Ga ×4 at 0.5000 0.6585 0.4924; neighbours 4 S at 2.20–2.32 Å
S ×4 at 0.0000 0.6626 0.7634; neighbours 3 Ga at 2.31 Å
S ×2 at 0.5000 0.5000 0.2384; neighbours 2 Ga at 2.20 Å
Volume 105.9 Å³ per formula unit, formation energy -100 kcal/mol